Crystal structure (calculated, ±3 kJ/mol per atom)

PbCr6O18
Space group P1 (No. 1), 25 atoms in the conventional cell
Cell: a = 6.912 Å, b = 7.573 Å, c = 7.575 Å, α = 93.13 °, β = 93.37 °, γ = 98.99 °
Cr ×1 at 0.3398 0.7845 0.3109; neighbours 4 O at 1.57–1.73 Å
Cr ×1 at 0.0166 0.4937 0.5289; neighbours 5 O at 1.58–1.99 Å
Cr ×1 at 0.6140 0.1464 0.8191; neighbours 4 O at 1.58–1.80 Å
Cr ×1 at 0.8328 0.8060 0.7839; neighbours 4 O at 1.59–1.74 Å
Cr ×1 at 0.5716 0.5271 0.0252; neighbours 5 O at 1.59–2.05 Å
Cr ×1 at 0.0906 0.1166 0.2951; neighbours 4 O at 1.57–1.78 Å
Pb ×1 at 0.0659 0.4563 0.0209; neighbours 8 O at 2.34–2.96 Å
O ×1 at 0.2983 0.0031 0.2984; neighbours 2 Cr at 1.73–1.78 Å
O ×1 at 0.9036 0.7091 0.6055; neighbours 2 Cr at 1.64–1.99 Å
O ×1 at 0.7147 0.3634 0.8990; neighbours 2 Cr at 1.74–1.95 Å, 1 Pb at 2.52 Å
O ×1 at 0.9182 0.0020 0.3851; neighbours 1 Cr at 1.57 Å
O ×1 at 0.6252 0.6859 0.8419; neighbours 2 Cr at 1.67–1.90 Å
O ×1 at 0.3776 0.3695 0.0317; neighbours 1 Cr at 1.66 Å, 1 Pb at 2.35 Å
O ×1 at 0.9965 0.8000 0.9389; neighbours 1 Cr at 1.59 Å, 1 Pb at 2.82 Å
O ×1 at 0.7261 0.5687 0.1919; neighbours 1 Cr at 1.59 Å, 1 Pb at 2.96 Å
O ×1 at 0.4535 0.1487 0.6620; neighbours 1 Cr at 1.58 Å
O ×1 at 0.8009 0.0246 0.7465; neighbours 2 Cr at 1.74–1.80 Å
O ×1 at 0.3965 0.7027 0.1157; neighbours 2 Cr at 1.66–2.05 Å, 1 Pb at 2.75 Å
O ×1 at 0.5115 0.0399 0.9708; neighbours 1 Cr at 1.58 Å
O ×1 at 0.1328 0.6544 0.3591; neighbours 2 Cr at 1.68–1.94 Å, 1 Pb at 2.87 Å
O ×1 at 0.1484 0.3200 0.3986; neighbours 2 Cr at 1.67–1.97 Å
O ×1 at 0.8082 0.3734 0.4987; neighbours 1 Cr at 1.58 Å
O ×1 at 0.5096 0.7767 0.4557; neighbours 1 Cr at 1.57 Å
O ×1 at 0.1351 0.4829 0.7240; neighbours 1 Cr at 1.66 Å, 1 Pb at 2.34 Å
O ×1 at 0.0120 0.1443 0.0926; neighbours 1 Cr at 1.63 Å, 1 Pb at 2.43 Å
Volume 390.1 Å³ per formula unit, formation energy -3666 kJ/mol

Crystal structures (±0.05 eV per atom)

CaB2H8
Space group Pbca (No. 61), 88 atoms in the conventional cell
Cell: a = 7.412 Å, b = 12.796 Å, c = 8.201 Å
Ca ×8 at 0.8624 0.1282 0.6251; neighbours 12 H at 2.29–2.61 Å, 6 B at 2.79–2.93 Å
B ×8 at 0.9740 0.7245 0.5864; neighbours 4 H at 1.22 Å, 3 Ca at 2.80–2.93 Å
B ×8 at 0.3217 0.0032 0.1602; neighbours 4 H at 1.21–1.23 Å, 3 Ca at 2.79–2.90 Å
H ×8 at 0.8411 0.7687 0.6405; neighbours 1 B at 1.22 Å, 1 Ca at 2.35 Å
H ×8 at 0.1077 0.7667 0.6429; neighbours 1 B at 1.22 Å, 2 Ca at 2.59–2.61 Å
H ×8 at 0.9720 0.7261 0.4380; neighbours 1 B at 1.22 Å, 1 Ca at 2.29 Å
H ×8 at 0.9750 0.6317 0.6203; neighbours 1 B at 1.22 Å, 2 Ca at 2.41–2.50 Å
H ×8 at 0.2911 0.0218 0.3025; neighbours 1 B at 1.21 Å, 1 Ca at 2.31 Å
H ×8 at 0.3155 0.9092 0.1297; neighbours 1 B at 1.23 Å, 2 Ca at 2.44–2.45 Å
H ×8 at 0.4725 0.0368 0.1324; neighbours 1 B at 1.22 Å, 2 Ca at 2.44–2.55 Å
H ×8 at 0.2068 0.0446 0.0774; neighbours 1 B at 1.21 Å, 1 Ca at 2.29 Å
Volume 97.2 Å³ per formula unit, formation energy -4.25 eV per formula unit

---

YbDy3
Space group Pm-3m (No. 221), 4 atoms in the conventional cell
Cell: a = 4.991 Å
Yb ×1 at 0.5000 0.5000 0.5000; neighbours 12 Dy at 3.53 Å
Dy ×3 at 0.5000 0.0000 0.0000; neighbours 4 Yb at 3.53 Å, 8 Dy at 3.53 Å
Volume 124.3 Å³ per formula unit, formation energy 0.29 eV per formula unit

---

FeH16C4N2Cl4
Space group P2_1/c (No. 14), 108 atoms in the conventional cell
Cell: a = 7.800 Å, b = 11.102 Å, c = 15.503 Å, β = 114.40 °
Fe ×4 at 0.2565 0.7947 0.0452; neighbours 4 Cl at 2.29–2.33 Å
H ×4 at 0.8153 0.7293 0.9245; neighbours 1 N at 1.03 Å
H ×4 at 0.6727 0.7309 0.9801; neighbours 1 N at 1.03 Å
H ×4 at 0.9662 0.0397 0.1175; neighbours 1 N at 1.02 Å
H ×4 at 0.0015 0.8987 0.1525; neighbours 1 N at 1.03 Å
H ×4 at 0.4037 0.6931 0.8393; neighbours 1 C at 1.09 Å
H ×4 at 0.5286 0.8196 0.8242; neighbours 1 C at 1.08 Å
H ×4 at 0.5504 0.6774 0.7768; neighbours 1 C at 1.09 Å
H ×4 at 0.7540 0.5221 0.8862; neighbours 1 C at 1.09 Å
H ×4 at 0.8376 0.5478 0.0103; neighbours 1 C at 1.09 Å
H ×4 at 0.5929 0.5230 0.9406; neighbours 1 C at 1.09 Å
H ×4 at 0.1560 0.9597 0.3153; neighbours 1 C at 1.09 Å
H ×4 at 0.2667 0.0190 0.2435; neighbours 1 C at 1.09 Å
H ×4 at 0.1180 0.1123 0.2763; neighbours 1 C at 1.08 Å
H ×4 at 0.7839 0.0750 0.2089; neighbours 1 C at 1.09 Å
H ×4 at 0.6841 0.9649 0.1172; neighbours 1 C at 1.08 Å
H ×4 at 0.8100 0.9181 0.2369; neighbours 1 C at 1.09 Å
C ×4 at 0.5322 0.7229 0.8345; neighbours 3 H at 1.08 Å, 1 N at 1.48 Å
C ×4 at 0.7215 0.5620 0.9417; neighbours 3 H at 1.09 Å, 1 N at 1.48 Å
C ×4 at 0.1425 0.0214 0.2584; neighbours 3 H at 1.08 Å, 1 N at 1.48 Å
C ×4 at 0.7998 0.9858 0.1844; neighbours 3 H at 1.08 Å, 1 N at 1.48 Å
N ×4 at 0.6941 0.6933 0.9247; neighbours 2 H at 1.03 Å, 2 C at 1.48 Å
N ×4 at 0.9782 0.9837 0.1721; neighbours 2 H at 1.02 Å, 2 C at 1.48 Å
Cl ×4 at 0.2706 0.0015 0.0605; neighbours 1 Fe at 2.31 Å
Cl ×4 at 0.0672 0.7360 0.8905; neighbours 1 Fe at 2.33 Å
Cl ×4 at 0.0977 0.7212 0.1313; neighbours 1 Fe at 2.31 Å
Cl ×4 at 0.5510 0.7158 0.0875; neighbours 1 Fe at 2.29 Å
Volume 305.7 Å³ per formula unit, formation energy -12.35 eV per formula unit

---

HgH12C4As3NS6
Space group C2/c (No. 15), 216 atoms in the conventional cell
Cell: a = 17.979 Å, b = 7.089 Å, c = 26.404 Å, β = 90.66 °
Hg ×8 at 0.2686 0.5965 0.0533; neighbours 4 S at 2.44–2.75 Å
As ×8 at 0.2091 0.4799 0.3094; neighbours 3 S at 2.23–2.28 Å
As ×8 at 0.2357 0.5101 0.1844; neighbours 3 S at 2.20–2.28 Å
As ×8 at 0.2958 0.1115 0.0661; neighbours 3 S at 2.21–2.32 Å
H ×8 at 0.0162 0.8618 0.1183; neighbours 1 C at 1.09 Å
H ×8 at 0.4842 0.7995 0.1873; neighbours 1 C at 1.09 Å
H ×8 at 0.1527 0.0945 0.1361; neighbours 1 C at 1.09 Å
H ×8 at 0.4823 0.6048 0.0599; neighbours 1 C at 1.09 Å
H ×8 at 0.4290 0.7217 0.1071; neighbours 1 C at 1.09 Å
H ×8 at 0.4614 0.4730 0.1654; neighbours 1 C at 1.09 Å
H ×8 at 0.0574 0.9197 0.1780; neighbours 1 C at 1.09 Å
H ×8 at 0.1281 0.2788 0.0925; neighbours 1 C at 1.09 Å
H ×8 at 0.0004 0.3465 0.0749; neighbours 1 C at 1.09 Å
H ×8 at 0.0798 0.2441 0.1999; neighbours 1 C at 1.09 Å
H ×8 at 0.0561 0.4264 0.1560; neighbours 1 C at 1.09 Å
H ×8 at 0.1125 0.0384 0.0760; neighbours 1 C at 1.09 Å
C ×8 at 0.0166 0.9621 0.1494; neighbours 3 H at 1.09 Å, 1 N at 1.49 Å
C ×8 at 0.0396 0.2905 0.1714; neighbours 3 H at 1.09 Å, 1 N at 1.49 Å
C ×8 at 0.4834 0.7104 0.0898; neighbours 3 H at 1.09 Å, 1 N at 1.49 Å
C ×8 at 0.1135 0.1399 0.1068; neighbours 3 H at 1.09 Å, 1 N at 1.49 Å
S ×8 at 0.3381 0.6856 0.2046; neighbours 2 As at 2.28 Å
S ×8 at 0.3732 0.1018 0.1371; neighbours 2 As at 2.23–2.32 Å
S ×8 at 0.1833 0.6728 0.1224; neighbours 1 As at 2.20 Å, 1 Hg at 2.46 Å
S ×8 at 0.1547 0.6254 0.2423; neighbours 2 As at 2.26–2.28 Å
S ×8 at 0.3429 0.8825 0.0188; neighbours 1 As at 2.22 Å, 2 Hg at 2.60–2.75 Å
S ×8 at 0.3545 0.3469 0.0292; neighbours 1 As at 2.21 Å, 1 Hg at 2.44 Å
N ×8 at 0.0382 0.1504 0.1294; neighbours 4 C at 1.49 Å
Volume 420.6 Å³ per formula unit, formation energy -4.77 eV per formula unit

---

PbUMo4O16
Space group P2/c (No. 13), 44 atoms in the conventional cell
Cell: a = 8.481 Å, b = 6.743 Å, c = 14.169 Å, β = 125.96 °
U ×2 at 0.0000 0.2996 0.7500; neighbours 7 O at 1.80–2.41 Å
Mo ×4 at 0.2961 0.8356 0.5938; neighbours 6 O at 1.71–2.52 Å
Mo ×4 at 0.2046 0.8358 0.9044; neighbours 6 O at 1.70–2.56 Å
Pb ×2 at 0.5000 0.3026 0.7500; neighbours 7 O at 2.44–2.54 Å
O ×4 at 0.1841 0.8538 0.4300; neighbours 2 Mo at 1.93–2.15 Å, 1 U at 2.31 Å
O ×2 at 0.0000 0.9420 0.7500; neighbours 2 Mo at 1.96 Å, 1 U at 2.41 Å
O ×2 at 0.5000 0.9264 0.7500; neighbours 2 Mo at 1.94 Å, 1 Pb at 2.54 Å
O ×4 at 0.4022 0.8503 0.9014; neighbours 2 Mo at 1.70–2.52 Å
O ×4 at 0.3101 0.8584 0.0596; neighbours 2 Mo at 1.83–2.14 Å, 1 Pb at 2.44 Å
O ×4 at 0.1308 0.5868 0.8694; neighbours 1 Mo at 1.76 Å, 1 U at 2.37 Å
O ×4 at 0.3548 0.5887 0.6104; neighbours 1 Mo at 1.71 Å, 1 Pb at 2.51 Å
O ×4 at 0.2052 0.3009 0.7431; neighbours 1 U at 1.80 Å, 1 Pb at 2.44 Å
O ×4 at 0.0980 0.8467 0.5969; neighbours 2 Mo at 1.71–2.56 Å
Volume 328.0 Å³ per formula unit, formation energy -47.43 eV per formula unit

---

CeSe2
Space group I-42d (No. 122), 12 atoms in the conventional cell
Cell: a = 7.460 Å, c = 5.811 Å
Ce ×4 at 0.5000 0.0000 0.7500; neighbours 8 Se at 2.92–3.29 Å
Se ×8 at 0.2500 0.7850 0.3750; neighbours 4 Ce at 2.92–3.29 Å
Volume 80.9 Å³ per formula unit, formation energy -4.87 eV per formula unit

---

ZrFe2
Space group P6_3/mmc (No. 194), 24 atoms in the conventional cell
Cell: a = 4.995 Å, c = 16.281 Å
Zr ×4 at 0.0000 0.0000 0.4059; neighbours 12 Fe at 2.92 Å, 4 Zr at 3.06 Å
Zr ×4 at 0.3333 0.6667 0.6562; neighbours 12 Fe at 2.92 Å, 4 Zr at 3.05 Å
Fe ×4 at 0.3333 0.6667 0.3756; neighbours 6 Fe at 2.49–2.51 Å, 6 Zr at 2.93 Å
Fe ×6 at 0.5000 0.5000 0.5000; neighbours 6 Fe at 2.49 Å, 6 Zr at 2.92 Å
Fe ×6 at 0.1658 0.8342 0.2500; neighbours 6 Fe at 2.48–2.51 Å, 6 Zr at 2.92 Å
Volume 44.0 Å³ per formula unit, formation energy -0.79 eV per formula unit

---

ReIr3
Space group P6_3/mmc (No. 194), 8 atoms in the conventional cell
Cell: a = 5.458 Å, c = 4.370 Å
Re ×2 at 0.3333 0.6667 0.7500; neighbours 12 Ir at 2.69–2.73 Å
Ir ×6 at 0.1675 0.3351 0.2500; neighbours 4 Re at 2.69–2.73 Å, 8 Ir at 2.70–2.74 Å
Volume 56.4 Å³ per formula unit, formation energy -0.55 eV per formula unit